## Crystal structure (computed, machine-learned potential, ±0.05 eV/atom)

### AuPb2
Space group I4/mcm (No. 140), 12 atoms in the conventional cell
Cell: a = 7.255 Å, c = 5.623 Å
Pb ×8 at 0.1580 0.6580 0.0000
Au ×4 at 0.0000 0.0000 0.2500
Volume 74.0 Å³ per formula unit, formation energy 0.000 eV/atom
Same arrangement of atoms: AgIn2, PtPb2, MnSn2

---

YAuPb
Space group F-43m (No. 216), 12 atoms in the conventional cell
Cell: a = 6.688 Å
Y ×4 at 0.2500 0.2500 0.7500; neighbours 4 Au at 2.90 Å, 6 Pb at 3.34 Å, 12 Y at 4.73 Å
Pb ×4 at 0.7500 0.2500 0.7500; neighbours 4 Au at 2.90 Å, 6 Y at 3.34 Å
Au ×4 at 0.5000 0.5000 0.5000; neighbours 4 Pb at 2.90 Å, 4 Y at 2.90 Å
Volume 74.8 Å³ per formula unit, formation energy −0.787 eV/atom
Same arrangement of atoms: LiNdSn, ZrCrFe, TbAuPb, NaBaSn